Relaxed crystal structures (calculated, ±5 kJ/mol per atom)

### CrH12C8F8
Space group P1 (No. 1), 29 atoms in the conventional cell
Cell: a = 7.121 Å, b = 7.126 Å, c = 7.462 Å, α = 79.18 °, β = 61.55 °, γ = 87.97 °
Cr ×1; neighbours 4 C at 1.79–2.04 Å
H ×1; neighbours 1 C at 1.09 Å
H ×1; neighbours 1 C at 1.09 Å
H ×1; neighbours 1 C at 1.09 Å
H ×1; neighbours 1 C at 1.10 Å
H ×1; neighbours 1 C at 1.09 Å
H ×1; neighbours 1 C at 1.09 Å
H ×1; neighbours 1 C at 1.10 Å
H ×1; neighbours 1 C at 1.09 Å
H ×1; neighbours 1 C at 1.09 Å
H ×1; neighbours 1 C at 1.10 Å
H ×1; neighbours 1 C at 1.09 Å
H ×1; neighbours 1 C at 1.09 Å
C ×1; neighbours 4 F at 1.31 Å
C ×1; neighbours 4 F at 1.32 Å
C ×1; neighbours 2 H at 1.09 Å, 1 C at 1.53 Å, 1 Cr at 2.04 Å
C ×1; neighbours 2 H at 1.09 Å, 1 C at 1.53 Å, 1 Cr at 1.99 Å
C ×1; neighbours 2 H at 1.09 Å, 2 C at 1.53 Å
C ×1; neighbours 2 H at 1.09 Å, 1 Cr at 1.79 Å
C ×1; neighbours 2 H at 1.09 Å, 1 Cr at 1.79 Å
C ×1; neighbours 2 H at 1.10 Å, 2 C at 1.53 Å
F ×1; neighbours 1 C at 1.31 Å
F ×1; neighbours 1 C at 1.32 Å
F ×1; neighbours 1 C at 1.32 Å
F ×1; neighbours 1 C at 1.32 Å
F ×1; neighbours 1 C at 1.32 Å
F ×1; neighbours 1 C at 1.32 Å
F ×1; neighbours 1 C at 1.31 Å
F ×1; neighbours 1 C at 1.32 Å
Volume 326.3 Å³ per formula unit, formation energy -1579 kJ/mol

### LiCrCO3F2
Space group P-1 (No. 2), 32 atoms in the conventional cell
Cell: a = 5.229 Å, b = 6.648 Å, c = 11.844 Å, α = 97.95 °, β = 100.98 °, γ = 100.90 °
Li ×2; neighbours 3 F at 1.83–1.97 Å, 1 O at 2.00 Å
Li ×2; neighbours 3 F at 1.85–2.09 Å, 1 O at 2.04 Å
Cr ×2; neighbours 2 F at 1.85–1.91 Å, 4 O at 1.95–2.03 Å
Cr ×2; neighbours 2 F at 1.85–1.91 Å, 4 O at 1.95–2.01 Å
C ×2; neighbours 3 O at 1.24–1.32 Å
C ×2; neighbours 3 O at 1.24–1.32 Å
O ×2; neighbours 1 C at 1.28 Å, 1 Li at 2.00 Å, 1 Cr at 2.01 Å
O ×2; neighbours 1 C at 1.28 Å, 1 Cr at 2.03 Å, 1 Li at 2.04 Å
O ×2; neighbours 1 C at 1.24 Å, 1 Cr at 1.97 Å
O ×2; neighbours 1 C at 1.24 Å, 1 Cr at 1.97 Å
O ×2; neighbours 1 C at 1.32 Å, 2 Cr at 1.97 Å
O ×2; neighbours 1 C at 1.32 Å, 2 Cr at 1.95 Å
F ×2; neighbours 1 Li at 1.83 Å, 1 Cr at 1.85 Å
F ×2; neighbours 2 Li at 1.85–1.97 Å, 1 Cr at 1.91 Å
F ×2; neighbours 2 Li at 1.83–2.09 Å, 1 Cr at 1.91 Å
F ×2; neighbours 1 Cr at 1.85 Å, 1 Li at 1.87 Å
Volume 97.6 Å³ per formula unit, formation energy -1758 kJ/mol

### Li6CrFeC2P2O14
Space group Pm (No. 6), 26 atoms in the conventional cell
Cell: a = 4.907 Å, b = 6.327 Å, c = 8.523 Å, β = 96.24 °
Li ×1; neighbours 4 O at 1.81–2.08 Å
Li ×2; neighbours 5 O at 2.08–2.19 Å
Li ×2; neighbours 5 O at 2.10–2.21 Å
Li ×1; neighbours 4 O at 1.86–2.11 Å
Cr ×1; neighbours 6 O at 2.00–2.40 Å
Fe ×1; neighbours 6 O at 2.00–2.30 Å
P ×1; neighbours 4 O at 1.52–1.54 Å
P ×1; neighbours 4 O at 1.51–1.55 Å
C ×1; neighbours 3 O at 1.27–1.30 Å
C ×1; neighbours 3 O at 1.27–1.30 Å
O ×1; neighbours 1 C at 1.27 Å, 1 Li at 1.86 Å, 1 Fe at 2.30 Å
O ×1; neighbours 1 C at 1.28 Å, 3 Li at 1.90–2.14 Å
O ×1; neighbours 1 C at 1.30 Å, 2 Li at 2.13 Å, 1 Fe at 2.19 Å
O ×2; neighbours 1 P at 1.54 Å, 1 Fe at 2.00 Å, 2 Li at 2.08 Å
O ×1; neighbours 1 P at 1.51 Å, 1 Fe at 2.12 Å, 2 Li at 2.19 Å
O ×1; neighbours 1 P at 1.53 Å, 2 Li at 2.12 Å, 1 Cr at 2.29 Å
O ×1; neighbours 1 P at 1.55 Å, 2 Li at 2.13 Å, 1 Fe at 2.19 Å
O ×1; neighbours 1 P at 1.52 Å, 1 Cr at 2.07 Å, 2 Li at 2.21 Å
O ×2; neighbours 1 P at 1.54 Å, 1 Cr at 2.00 Å, 2 Li at 2.11–2.15 Å
O ×1; neighbours 1 C at 1.30 Å, 1 Cr at 2.13 Å, 2 Li at 2.16 Å
O ×1; neighbours 1 C at 1.29 Å, 3 Li at 1.96–2.10 Å
O ×1; neighbours 1 C at 1.27 Å, 1 Li at 1.81 Å, 1 Cr at 2.40 Å
Volume 263.0 Å³ per formula unit, formation energy -5638 kJ/mol

### Li12Cr3FeC4P4O28
Space group Pm (No. 6), 52 atoms in the conventional cell
Cell: a = 8.574 Å, b = 6.331 Å, c = 9.792 Å, β = 95.91 °
Li ×1; neighbours 4 O at 1.86–2.11 Å
Li ×1; neighbours 4 O at 1.82–2.09 Å
Li ×2; neighbours 5 O at 2.06–2.25 Å
Li ×2; neighbours 5 O at 2.08–2.21 Å
Li ×2; neighbours 5 O at 2.10–2.19 Å
Li ×2; neighbours 5 O at 2.09–2.25 Å
Li ×1; neighbours 4 O at 1.82–2.09 Å
Li ×1; neighbours 4 O at 1.81–2.09 Å
Cr ×1; neighbours 6 O at 2.00–2.41 Å
Cr ×1; neighbours 6 O at 2.00–2.42 Å
Cr ×1; neighbours 6 O at 2.00–2.45 Å
Fe ×1; neighbours 6 O at 2.00–2.29 Å
P ×1; neighbours 4 O at 1.52–1.55 Å
P ×1; neighbours 4 O at 1.52–1.54 Å
P ×1; neighbours 4 O at 1.52–1.54 Å
P ×1; neighbours 4 O at 1.52–1.54 Å
C ×1; neighbours 3 O at 1.27–1.31 Å
C ×1; neighbours 3 O at 1.27–1.30 Å
C ×1; neighbours 3 O at 1.26–1.31 Å
C ×1; neighbours 3 O at 1.27–1.30 Å
O ×1; neighbours 1 C at 1.27 Å, 1 Li at 1.81 Å, 1 Cr at 2.41 Å
O ×1; neighbours 1 C at 1.28 Å, 3 Li at 1.92–2.12 Å
O ×1; neighbours 1 C at 1.27 Å, 1 Li at 1.82 Å, 1 Cr at 2.42 Å
O ×1; neighbours 1 C at 1.31 Å, 1 Cr at 2.13 Å, 2 Li at 2.16 Å
O ×1; neighbours 1 C at 1.29 Å, 3 Li at 1.94–2.12 Å
O ×1; neighbours 1 C at 1.30 Å, 1 Cr at 2.13 Å, 2 Li at 2.17 Å
O ×2; neighbours 1 P at 1.55 Å, 1 Cr at 2.00 Å, 2 Li at 2.08–2.11 Å
O ×2; neighbours 1 P at 1.54 Å, 1 Cr at 2.00 Å, 2 Li at 2.09–2.18 Å
O ×1; neighbours 1 P at 1.52 Å, 1 Cr at 2.06 Å, 2 Li at 2.25 Å
O ×1; neighbours 1 P at 1.53 Å, 2 Li at 2.06 Å, 1 Cr at 2.35 Å
O ×1; neighbours 1 P at 1.52 Å, 1 Cr at 2.06 Å, 2 Li at 2.21 Å
O ×1; neighbours 1 P at 1.54 Å, 2 Li at 2.15 Å, 1 Fe at 2.20 Å
O ×1; neighbours 1 P at 1.53 Å, 2 Li at 2.10 Å, 1 Cr at 2.33 Å
O ×1; neighbours 1 P at 1.52 Å, 1 Fe at 2.13 Å, 2 Li at 2.19 Å
O ×1; neighbours 1 P at 1.53 Å, 2 Li at 2.09 Å, 1 Cr at 2.33 Å
O ×1; neighbours 1 P at 1.52 Å, 1 Cr at 2.04 Å, 2 Li at 2.25 Å
O ×2; neighbours 1 P at 1.54 Å, 1 Cr at 2.00 Å, 2 Li at 2.09 Å
O ×2; neighbours 1 P at 1.54 Å, 1 Fe at 2.00 Å, 2 Li at 2.09 Å
O ×1; neighbours 1 C at 1.31 Å, 1 Cr at 2.11 Å, 2 Li at 2.16 Å
O ×1; neighbours 1 C at 1.28 Å, 3 Li at 1.90–2.17 Å
O ×1; neighbours 1 C at 1.30 Å, 2 Li at 2.14 Å, 1 Fe at 2.20 Å
O ×1; neighbours 1 C at 1.26 Å, 1 Li at 1.82 Å, 1 Cr at 2.45 Å
O ×1; neighbours 1 C at 1.28 Å, 3 Li at 1.91–2.12 Å
O ×1; neighbours 1 C at 1.27 Å, 1 Li at 1.86 Å, 1 Fe at 2.29 Å
Volume 528.7 Å³ per formula unit, formation energy -11336 kJ/mol